Relaxed crystal structures (calculated, from a machine-learned potential, ±1.2 kcal/mol per atom)

Ba6CaIrNb2Cl2O12
Space group P1 (No. 1), 24 atoms in the conventional cell
Cell: a = 5.849 Å, b = 5.924 Å, c = 16.001 Å, α = 82.33 °, β = 89.94 °, γ = 60.44 °
Ba ×1; neighbours 3 O at 2.57 Å, 4 Cl at 3.15–3.78 Å
Ba ×1; neighbours 9 O at 2.57–3.15 Å, 1 Cl at 3.14 Å
Ba ×1; neighbours 3 O at 2.52–2.55 Å, 4 Cl at 3.21–3.58 Å
Ba ×1; neighbours 9 O at 2.58–3.32 Å
Ba ×1; neighbours 9 O at 2.64–3.08 Å
Ba ×1; neighbours 9 O at 2.56–3.20 Å, 1 Cl at 3.06 Å
Ca ×1; neighbours 5 O at 2.29–2.50 Å
Nb ×1; neighbours 6 O at 1.86–2.37 Å
Nb ×1; neighbours 6 O at 1.89–2.16 Å
Ir ×1; neighbours 3 O at 1.83–2.09 Å
Cl ×1; neighbours 5 Ba at 3.06–3.78 Å
Cl ×1; neighbours 5 Ba at 3.14–3.58 Å
O ×1; neighbours 1 Nb at 1.97 Å, 1 Ca at 2.30 Å, 3 Ba at 2.66–3.32 Å
O ×1; neighbours 1 Nb at 1.96 Å, 4 Ba at 2.52–3.15 Å
O ×1; neighbours 1 Nb at 1.89 Å, 4 Ba at 2.57–3.20 Å
O ×1; neighbours 1 Nb at 1.96 Å, 4 Ba at 2.52–3.09 Å
O ×1; neighbours 1 Nb at 1.86 Å, 4 Ba at 2.55–2.98 Å
O ×1; neighbours 1 Ir at 2.09 Å, 1 Nb at 2.16 Å, 1 Ca at 2.50 Å, 3 Ba at 2.80–3.07 Å
O ×1; neighbours 1 Nb at 1.95 Å, 4 Ba at 2.57–2.95 Å
O ×1; neighbours 1 Ir at 2.09 Å, 1 Nb at 2.15 Å, 1 Ca at 2.50 Å, 3 Ba at 2.83–3.08 Å
O ×1; neighbours 1 Nb at 2.02 Å, 1 Ca at 2.29 Å, 3 Ba at 2.56–2.93 Å
O ×1; neighbours 1 Nb at 1.97 Å, 1 Ca at 2.30 Å, 3 Ba at 2.70–3.28 Å
O ×1; neighbours 1 Nb at 1.89 Å, 4 Ba at 2.57–3.20 Å
O ×1; neighbours 1 Ir at 1.83 Å, 1 Nb at 2.37 Å, 3 Ba at 2.57–2.98 Å
Volume 476.7 Å³ per formula unit, formation energy -1541 kcal/mol

---

CaAg2Ge2
Space group I4/mmm (No. 139), 10 atoms in the conventional cell
Cell: a = 4.290 Å, c = 10.860 Å
Ca ×2; neighbours 8 Ge at 3.26 Å, 8 Ag at 3.46 Å, 4 Ca at 4.29 Å
Ag ×4; neighbours 4 Ge at 2.63 Å, 4 Ag at 3.03 Å, 4 Ca at 3.46 Å
Ge ×4; neighbours 1 Ge at 2.39 Å, 4 Ag at 2.63 Å, 4 Ca at 3.26 Å
Volume 99.9 Å³ per formula unit, formation energy -32 kcal/mol
Same arrangement of atoms: ThAu2Si2, ScCo2Si2, YbCu2Si2, CaAl2Ga2

---

LiFe2F5
Space group P2_1 (No. 4), 32 atoms in the conventional cell
Cell: a = 7.767 Å, b = 6.103 Å, c = 8.576 Å, β = 90.07 °
Li ×2; neighbours 4 F at 1.81–1.92 Å
Li ×2; neighbours 4 F at 1.81–1.92 Å
Fe ×2; neighbours 6 F at 2.00–2.09 Å
Fe ×2; neighbours 5 F at 1.95–2.21 Å
Fe ×2; neighbours 5 F at 1.95–2.21 Å
Fe ×2; neighbours 6 F at 2.01–2.09 Å
F ×2; neighbours 1 Li at 1.92 Å, 2 Fe at 1.95–2.21 Å
F ×2; neighbours 1 Li at 1.83 Å, 2 Fe at 2.00–2.06 Å
F ×2; neighbours 1 Li at 1.86 Å, 2 Fe at 1.97–2.04 Å
F ×2; neighbours 1 Li at 1.81 Å, 2 Fe at 2.05 Å
F ×2; neighbours 3 Fe at 2.04–2.09 Å
F ×2; neighbours 3 Fe at 2.04–2.09 Å
F ×2; neighbours 1 Li at 1.81 Å, 2 Fe at 2.05 Å
F ×2; neighbours 1 Li at 1.86 Å, 2 Fe at 1.97–2.04 Å
F ×2; neighbours 1 Li at 1.84 Å, 2 Fe at 2.01–2.07 Å
F ×2; neighbours 1 Li at 1.92 Å, 2 Fe at 1.95–2.21 Å
Volume 101.6 Å³ per formula unit, formation energy -475 kcal/mol

* * *

Relaxed crystal structures (±0.05 eV/atom)

### AgCrS2
Space group R3m (No. 160), 12 atoms in the conventional cell
Cell: a = 3.493 Å, c = 20.355 Å
Cr ×3; neighbours 6 S at 2.38–2.43 Å
Ag ×3; neighbours 4 S at 2.40–2.69 Å
S ×3; neighbours 3 Cr at 2.43 Å, 3 Ag at 2.69 Å
S ×3; neighbours 3 Cr at 2.38 Å, 1 Ag at 2.40 Å
Volume 71.7 Å³ per formula unit, formation energy -0.649 eV/atom

### NaCoPO4
Space group P6_5 (No. 170), 168 atoms in the conventional cell
Cell: a = 10.124 Å, c = 23.644 Å
Na ×6; neighbours 7 O at 2.37–2.90 Å
Na ×6; neighbours 5 O at 2.25–2.81 Å
Na ×6; neighbours 6 O at 2.26–2.80 Å
Na ×6; neighbours 6 O at 2.27–2.79 Å
Co ×6; neighbours 4 O at 1.96–1.98 Å
Co ×6; neighbours 4 O at 1.94–1.97 Å
Co ×6; neighbours 4 O at 1.95–1.98 Å
Co ×6; neighbours 5 O at 1.97–2.44 Å
P ×6; neighbours 4 O at 1.54 Å
P ×6; neighbours 4 O at 1.54 Å
P ×6; neighbours 4 O at 1.53 Å
P ×6; neighbours 4 O at 1.54 Å
O ×6; neighbours 1 P at 1.54 Å, 1 Co at 1.97 Å, 2 Na at 2.25–2.79 Å
O ×6; neighbours 1 P at 1.54 Å, 1 Co at 1.97 Å, 1 Na at 2.32 Å
O ×6; neighbours 1 P at 1.54 Å, 1 Co at 1.95 Å, 2 Na at 2.60–2.83 Å
O ×6; neighbours 1 P at 1.53 Å, 1 Co at 1.95 Å, 1 Na at 2.27 Å
O ×6; neighbours 1 P at 1.54 Å, 1 Co at 1.94 Å, 2 Na at 2.33–2.90 Å
O ×6; neighbours 1 P at 1.54 Å, 1 Co at 1.97 Å, 2 Na at 2.59–2.61 Å
O ×6; neighbours 1 P at 1.54 Å, 1 Co at 1.96 Å, 1 Na at 2.33 Å
O ×6; neighbours 1 P at 1.54 Å, 1 Co at 2.01 Å, 1 Na at 2.31 Å
O ×6; neighbours 1 P at 1.54 Å, 1 Co at 1.96 Å, 2 Na at 2.44–2.85 Å
O ×6; neighbours 1 P at 1.54 Å, 1 Co at 1.98 Å, 1 Na at 2.34 Å
O ×6; neighbours 1 P at 1.53 Å, 1 Co at 2.01 Å, 2 Na at 2.37–2.84 Å
O ×6; neighbours 1 P at 1.54 Å, 1 Co at 1.98 Å, 1 Na at 2.40 Å
O ×6; neighbours 1 P at 1.54 Å, 2 Co at 1.95–2.44 Å, 1 Na at 2.67 Å
O ×6; neighbours 1 P at 1.54 Å, 1 Co at 1.96 Å, 1 Na at 2.26 Å
O ×6; neighbours 1 P at 1.54 Å, 1 Co at 1.96 Å, 2 Na at 2.30–2.80 Å
O ×6; neighbours 1 P at 1.54 Å, 1 Co at 1.98 Å, 2 Na at 2.45–2.81 Å
Volume 87.4 Å³ per formula unit, formation energy -2.248 eV/atom

### Cs2TlInCl6
Space group Fm-3m (No. 225), 40 atoms in the conventional cell
Cell: a = 10.945 Å
Cs ×8; neighbours 12 Cl at 3.88 Å
Tl ×4; neighbours 6 Cl at 2.98 Å
In ×4; neighbours 6 Cl at 2.49 Å
Cl ×24; neighbours 1 In at 2.49 Å, 1 Tl at 2.98 Å, 4 Cs at 3.88 Å
Volume 327.8 Å³ per formula unit, formation energy -1.741 eV/atom

### CoPb2WO6
Space group C2/m (No. 12), 20 atoms in the conventional cell
Cell: a = 9.661 Å, b = 5.615 Å, c = 5.693 Å, β = 125.70 °
Co ×2; neighbours 6 O at 2.08–2.11 Å
Pb ×4; neighbours 11 O at 2.56–3.07 Å
W ×2; neighbours 6 O at 1.91–1.93 Å
O ×4; neighbours 1 W at 1.91 Å, 1 Co at 2.08 Å, 3 Pb at 2.57–2.84 Å
O ×8; neighbours 1 W at 1.93 Å, 1 Co at 2.11 Å, 4 Pb at 2.56–3.07 Å
Volume 125.4 Å³ per formula unit, formation energy -1.635 eV/atom

### KNaB2H8
Space group R-3 (No. 148), 36 atoms in the conventional cell
Cell: a = 4.458 Å, c = 21.694 Å
K ×3; neighbours 12 H at 2.66–2.74 Å, 6 B at 3.21 Å
Na ×3; neighbours 12 H at 2.37–2.82 Å, 6 B at 3.09 Å
B ×6; neighbours 4 H at 1.22 Å, 3 Na at 3.09 Å, 3 K at 3.21 Å
H ×6; neighbours 1 B at 1.23 Å, 3 K at 2.66 Å
H ×18; neighbours 1 B at 1.22 Å, 2 Na at 2.37–2.82 Å, 1 K at 2.74 Å
Volume 124.5 Å³ per formula unit, formation energy -0.401 eV/atom

### ZnH2O2
Space group P2_12_12_1 (No. 19), 20 atoms in the conventional cell
Cell: a = 4.925 Å, b = 5.231 Å, c = 8.090 Å
Zn ×4; neighbours 4 O at 1.94–1.97 Å
H ×4; neighbours 1 O at 0.98 Å
H ×4; neighbours 1 O at 0.98 Å
O ×4; neighbours 1 H at 0.98 Å, 2 Zn at 1.95 Å
O ×4; neighbours 1 H at 0.98 Å, 2 Zn at 1.94–1.97 Å
Volume 52.1 Å³ per formula unit, formation energy -1.401 eV/atom

### Zn2HP2NO8
Space group P-1 (No. 2), 28 atoms in the conventional cell
Cell: a = 5.674 Å, b = 7.495 Å, c = 9.642 Å, α = 97.79 °, β = 102.49 °, γ = 101.55 °
Zn ×2; neighbours 4 O at 1.88–2.17 Å
Zn ×2; neighbours 4 O at 1.89–2.00 Å
P ×2; neighbours 4 O at 1.48–1.64 Å
P ×2; neighbours 4 O at 1.50–1.57 Å
H ×2; neighbours 1 O at 0.99 Å
N ×2; neighbours 1 N at 1.23 Å, 1 O at 1.40 Å
O ×2; neighbours 1 P at 1.48 Å, 1 Zn at 1.90 Å
O ×2; neighbours 1 P at 1.52 Å, 1 Zn at 1.88 Å
O ×2; neighbours 1 N at 1.40 Å, 1 P at 1.64 Å
O ×2; neighbours 1 P at 1.57 Å, 2 Zn at 1.96–2.02 Å
O ×2; neighbours 1 P at 1.51 Å, 1 Zn at 2.00 Å
O ×2; neighbours 1 P at 1.50 Å, 1 Zn at 1.89 Å
O ×2; neighbours 1 P at 1.56 Å, 2 Zn at 1.95–2.17 Å
O ×2; neighbours 1 H at 0.99 Å, 1 P at 1.54 Å
Volume 192.7 Å³ per formula unit, formation energy -1.812 eV/atom

### LiP4Br12O4
Space group P1 (No. 1), 21 atoms in the conventional cell
Cell: a = 6.175 Å, b = 9.138 Å, c = 9.951 Å, α = 88.04 °, β = 87.87 °, γ = 87.82 °
Li ×1; neighbours 1 O at 1.91 Å, 3 Br at 2.54–2.69 Å
P ×1; neighbours 1 O at 1.46 Å, 3 Br at 2.15–2.17 Å
P ×1; neighbours 1 O at 1.46 Å, 3 Br at 2.16–2.18 Å
P ×1; neighbours 1 O at 1.46 Å, 3 Br at 2.16 Å
P ×1; neighbours 1 O at 1.50 Å, 3 Br at 2.27–2.46 Å
Br ×1; neighbours 1 P at 2.16 Å
Br ×1; neighbours 1 P at 2.35 Å, 1 Li at 2.65 Å
Br ×1; neighbours 1 P at 2.46 Å, 1 Li at 2.54 Å
Br ×1; neighbours 1 P at 2.16 Å
Br ×1; neighbours 1 P at 2.15 Å
Br ×1; neighbours 1 P at 2.18 Å
Br ×1; neighbours 1 P at 2.16 Å
Br ×1; neighbours 1 P at 2.16 Å
Br ×1; neighbours 1 P at 2.16 Å
Br ×1; neighbours 1 P at 2.17 Å
Br ×1; neighbours 1 P at 2.27 Å, 1 Li at 2.69 Å
Br ×1; neighbours 1 P at 2.17 Å
O ×1; neighbours 1 P at 1.46 Å
O ×1; neighbours 1 P at 1.46 Å
O ×1; neighbours 1 P at 1.46 Å
O ×1; neighbours 1 P at 1.50 Å, 1 Li at 1.91 Å
Volume 560.4 Å³ per formula unit, formation energy -0.909 eV/atom